## Bond lengths by coordination number (computed, machine-learned potential)

bond: Nd–O, Nd–O, Nd–O, Nd–O, Nd–O, Nd–O, Nd–O
neighbours: 5, 6, 7, 8, 9, 10, 12
average length, median (Å): 2.32, 2.31, 2.42, 2.45, 2.51, 2.58, 2.72
average length, middle 80% (Å): 2.28–2.39, 2.22–2.41, 2.38–2.46, 2.42–2.50, 2.47–2.56, 2.53–2.63, 2.58–2.86
crystals: 6, 185, 77, 298, 65, 18, 133
example: Yb2Nd2O5, NaNdO2, KNd2NbO6, MgNd2Cr2O8, Mg2Nd13B8Si4O43, NaNdC2O6, KZnNdWO6

bond       neighbours  average length, median (Å)  average length, middle 80% (Å)  crystals  example
Nd(III)–O  6           2.37                        2.31–2.40                       27        Sr3Nd4O9
Nd(III)–O  7           2.43                        2.41–2.49                       14        KNd9Si6O26
Nd(III)–O  8           2.45                        2.43–2.51                       33        LiNdP4O12
Nd(III)–O  9           2.55                        2.45–2.60                       9         Na3Ba4Nd3P6O24F2
Nd(III)–O  12          2.89                        2.63–2.90                       4         KNdHfZrO6

- Ni(III)–O: neighbours 4, average length, median 1.85 Å, average length, middle 80% 1.83–1.93 Å, crystals 46, example Li3NiO3
- Ni(III)–O: neighbours 5, average length, median 1.93 Å, average length, middle 80% 1.89–2.00 Å, crystals 24, example Li3Ni3P4O16
- Ni(III)–O: neighbours 6, average length, median 1.97 Å, average length, middle 80% 1.90–2.03 Å, crystals 136, example NaNiO2

| bond | neighbours | average length, median (Å) | average length, middle 80% (Å) | crystals | example |
| --- | --- | --- | --- | --- | --- |
| Pa–O | 6 | 2.16 | 2.16–2.28 | 27 | Ba2YPaO6 |
| Pa–O | 8 | 2.29 | 2.28–2.30 | 36 | PuPaO4 |

| bond | neighbours | average length, median (Å) | average length, middle 80% (Å) | crystals | example |
| --- | --- | --- | --- | --- | --- |
| Pb–F | 5 | 2.28 | 2.04–2.59 | 5 | RbPbF3 |
| Pb–F | 6 | 2.05 | 2.04–2.40 | 21 | PbF3 |
| Pb–F | 7 | 2.53 | 2.51–2.58 | 16 | Pb4NdF11 |
| Pb–F | 8 | 2.55 | 2.52–2.61 | 29 | Pb3ZrF10 |
| Pb–F | 9 | 2.59 | 2.56–2.65 | 9 | Pb7Br2F12 |

- Pd–Se: neighbours 2, average length, median 2.46 Å, average length, middle 80% 2.41–2.49 Å, crystals 11, example Ni2PdSe2
- Pd–Se: neighbours 3, average length, median 2.58 Å, average length, middle 80% 2.53–2.59 Å, crystals 4, example K2Pd3Se2
- Pd–Se: neighbours 4, average length, median 2.45 Å, average length, middle 80% 2.43–2.50 Å, crystals 35, example K2PdSe2